Crystal structures (calculated, ±1.5 kcal/mol per atom)

Ti3N2
Space group R-3c (No. 167), 30 atoms in the conventional cell
Cell: a = 5.158 Å, c = 14.427 Å
Ti ×18 at 0.0099 0.3432 0.4167
N ×12 at 0.6667 0.3333 0.4931
Volume 55.4 Å³ per formula unit, formation energy -171 kcal/mol

Ac3Pa
Space group P6_3/mmc (No. 194), 8 atoms in the conventional cell
Cell: a = 7.612 Å, c = 6.128 Å
Ac ×6 at 0.3426 0.1713 0.7500
Pa ×2 at 0.6667 0.3333 0.2500
Volume 153.7 Å³ per formula unit, formation energy 32 kcal/mol
Same arrangement of atoms: Ac3In, Hf3Al

WH32C8N4Cl7
Space group P2_12_12 (No. 18), 104 atoms in the conventional cell
Cell: a = 9.996 Å, b = 12.513 Å, c = 8.614 Å
H ×4 at 0.6481 0.2490 0.5573
H ×4 at 0.2244 0.0929 0.6968
H ×4 at 0.6142 0.1793 0.8089
H ×4 at 0.1235 0.2386 0.9493
H ×4 at 0.1525 0.9799 0.6054
H ×4 at 0.8217 0.4403 0.5465
H ×4 at 0.0645 0.1036 0.6060
H ×4 at 0.1054 0.4508 0.8035
H ×4 at 0.2072 0.7300 0.6735
H ×4 at 0.3727 0.8276 0.2944
H ×4 at 0.3090 0.2407 0.5320
H ×4 at 0.8257 0.9328 0.3616
H ×4 at 0.8972 0.5520 0.1004
H ×4 at 0.9682 0.3539 0.0836
H ×4 at 0.4744 0.1464 0.1941
H ×4 at 0.2390 0.3326 0.9544
W ×2 at 0.0000 0.0000 0.0753
C ×4 at 0.3377 0.5661 0.3992
C ×4 at 0.2542 0.7129 0.5625
C ×4 at 0.9182 0.6337 0.8051
C ×4 at 0.0759 0.3642 0.0918
N ×4 at 0.6376 0.1802 0.0509
N ×4 at 0.2282 0.0962 0.4536
Cl ×4 at 0.7801 0.9133 0.0698
Cl ×2 at 0.0000 0.5000 0.4629
Cl ×4 at 0.5776 0.6290 0.1180
Cl ×4 at 0.5769 0.6218 0.7209
Volume 538.7 Å³ per formula unit, formation energy -482 kcal/mol

Na2TbO3
Space group C2/c (No. 15), 24 atoms in the conventional cell
Cell: a = 5.953 Å, b = 9.700 Å, c = 5.702 Å, β = 112.60 °
Na ×4 at 0.0000 0.9212 0.7500
Na ×4 at 0.0000 0.2413 0.7500
Tb ×4 at 0.0000 0.5920 0.7500
O ×8 at 0.7948 0.4304 0.4868
O ×4 at 0.7500 0.7500 0.5000
Volume 76.0 Å³ per formula unit, formation energy -356 kcal/mol

K3Cd
Space group I4/mmm (No. 139), 8 atoms in the conventional cell
Cell: a = 6.439 Å, c = 9.399 Å
K ×4 at 0.5000 0.0000 0.7500
K ×2 at 0.0000 0.0000 0.5000
Cd ×2 at 0.0000 0.0000 0.0000
Volume 194.9 Å³ per formula unit, formation energy 8 kcal/mol

SmFe12
Space group I4/mmm (No. 139), 26 atoms in the conventional cell
Cell: a = 8.962 Å, c = 4.331 Å
Sm ×2 at 0.5000 0.5000 0.5000
Fe ×8 at 0.0000 0.7678 0.5000
Fe ×8 at 0.2234 0.2234 0.0000
Fe ×8 at 0.0000 0.3672 0.0000
Volume 173.9 Å³ per formula unit, formation energy 76 kcal/mol
Same arrangement of atoms: SmCo12

Nb6PtAu
Space group Pm-3 (No. 200), 8 atoms in the conventional cell
Cell: a = 5.167 Å
Nb ×6 at 0.0000 0.5000 0.7529
Pt ×1 at 0.0000 0.0000 0.0000
Au ×1 at 0.5000 0.5000 0.5000
Volume 138.0 Å³ per formula unit, formation energy -51 kcal/mol
Same arrangement of atoms: Cr6AlSi, Nb6AlSn, Nb6OsAu, V6GaSi

ZnMnN2
Space group Pbca (No. 61), 64 atoms in the conventional cell
Cell: a = 5.188 Å, b = 11.012 Å, c = 13.214 Å
Mn ×8 at 0.1512 0.4539 0.9378
Mn ×8 at 0.3253 0.7956 0.8008
Zn ×8 at 0.1266 0.5438 0.6818
Zn ×8 at 0.3456 0.7920 0.5642
N ×8 at 0.2341 0.9671 0.8092
N ×8 at 0.2381 0.7970 0.9401
N ×8 at 0.1988 0.9635 0.5584
N ×8 at 0.1597 0.7252 0.6907
Volume 47.2 Å³ per formula unit, formation energy 5 kcal/mol